# Isostructural QNiN, Q = K, Rb and Cs, Pnma (No. 62) (calculated, ±5 kJ/mol per atom)

KNiN: a 10.327 Å; b 3.463 Å; c 5.986 Å; Q–N distance 2.85 Å; formation energy from the elements 23 kJ/mol. RbNiN: a 10.884 Å; b 3.479 Å; c 6.134 Å; Q–N distance 2.98 Å; formation energy from the elements 30 kJ/mol. CsNiN: a 11.375 Å; b 3.515 Å; c 6.341 Å; Q–N distance 3.11 Å; formation energy from the elements 25 kJ/mol.

* * *

# Isostructural JOsO3, J = Na, K, Rb and Cs, Pm-3m (No. 221) (±0.7 kcal/mol per atom)

compound,a (Å),volume per formula unit (Å³),formation energy from the elements (kcal/mol)
NaOsO3,3.825,55.9,-148
KOsO3,3.873,58.1,-153
RbOsO3,3.920,60.2,-143
CsOsO3,4.004,64.2,-121

* * *

# Isostructural RPdF3, R = K, Rb and Cs, Pm-3m (No. 221) (±0.03 eV per atom)

| compound | a (Å) | R–F distance (Å) | formation energy (eV per formula unit) |
| --- | --- | --- | --- |
| KPdF3 | 4.249 | 3.00 | -9.96 |
| RbPdF3 | 4.281 | 3.03 | -10.10 |
| CsPdF3 | 4.346 | 3.07 | -10.15 |

* * *

# Isostructural CsRb2AlM6, M = F, Cl and Br, Fm-3m (No. 225) (±0.03 eV/atom)

compound    a (Å)   volume per formula unit (Å³)  energy of formation (eV/atom)
CsRb2AlF6   9.075   186.8                         -3.390
CsRb2AlCl6  10.910  324.7                         -2.076
CsRb2AlBr6  11.505  380.7                         -1.678